Crystal structures (calculated, ±0.05 eV/atom)

Ti2Cu3
Space group P4/nmm (No. 129), 10 atoms in the conventional cell, origin choice 2
Cell: a = 3.133 Å, c = 13.964 Å
Ti ×2 at 0.7500 0.7500 0.4391; neighbours 6 Cu at 2.65–3.15 Å, 8 Ti at 2.79–3.13 Å
Ti ×2 at 0.7500 0.7500 0.8544; neighbours 10 Cu at 2.61–2.65 Å, 4 Ti at 3.13 Å
Cu ×2 at 0.7500 0.7500 0.0445; neighbours 9 Cu at 2.54–3.13 Å, 5 Ti at 2.63–2.65 Å
Cu ×2 at 0.7500 0.7500 0.2450; neighbours 9 Cu at 2.55–3.13 Å, 5 Ti at 2.61–2.71 Å
Cu ×2 at 0.7500 0.7500 0.6647; neighbours 8 Cu at 2.55–3.13 Å, 6 Ti at 2.65–3.15 Å
Volume 68.5 Å³ per formula unit, formation energy -0.096 eV/atom

Ti3Cu4
Space group I4/mmm (No. 139), 14 atoms in the conventional cell
Cell: a = 3.125 Å, c = 19.879 Å
Ti ×4 at 0.5000 0.5000 0.2071; neighbours 6 Cu at 2.65–3.16 Å, 8 Ti at 2.79–3.13 Å
Ti ×2 at 0.5000 0.5000 0.5000; neighbours 10 Cu at 2.62–2.66 Å, 4 Ti at 3.13 Å
Cu ×4 at 0.5000 0.5000 0.0705; neighbours 9 Cu at 2.55–3.13 Å, 5 Ti at 2.62–2.72 Å
Cu ×4 at 0.5000 0.5000 0.3660; neighbours 8 Cu at 2.55–3.13 Å, 6 Ti at 2.65–3.16 Å
Volume 97.1 Å³ per formula unit, formation energy -0.106 eV/atom

TiCu2Zn
Space group P4/mmm (No. 123), 4 atoms in the conventional cell
Cell: a = 2.823 Å, c = 6.800 Å
Ti ×1 at 0.0000 0.0000 0.0000; neighbours 8 Cu at 2.70 Å, 8 Ti at 2.82–3.99 Å, 2 Zn at 3.40 Å
Zn ×1 at 0.0000 0.0000 0.5000; neighbours 8 Cu at 2.55 Å, 4 Zn at 2.82 Å, 2 Ti at 3.40 Å
Cu ×2 at 0.5000 0.5000 0.7337; neighbours 4 Zn at 2.55 Å, 4 Ti at 2.70 Å, 5 Cu at 2.82–3.18 Å
Volume 54.2 Å³ per formula unit, formation energy -0.072 eV/atom

Crystal structures (±1.5 kcal/mol per atom)

### Y2CuTl
Space group Amm2 (No. 38), 8 atoms in the conventional cell
Cell: a = 4.513 Å, b = 3.844 Å, c = 11.300 Å
Y ×2 at 0.0000 0.5000 0.8544; neighbours 4 Cu at 3.06 Å, 3 Tl at 3.15 Å, 10 Y at 3.75–4.51 Å
Y ×2 at 0.5000 0.5000 0.1503; neighbours 3 Cu at 3.05–3.23 Å, 4 Tl at 3.08 Å, 10 Y at 3.75–4.51 Å
Tl ×2 at 0.0000 0.0000 0.0749; neighbours 2 Cu at 2.85 Å, 7 Y at 3.08–3.16 Å
Cu ×2 at 0.5000 0.0000 0.9203; neighbours 2 Tl at 2.85 Å, 7 Y at 3.05–3.23 Å
Volume 98.0 Å³ per formula unit, formation energy -33 kcal/mol

### YTmCu2
Space group Fm-3m (No. 225), 16 atoms in the conventional cell
Cell: a = 6.864 Å
Y ×4 at 0.0000 0.5000 0.0000; neighbours 8 Cu at 2.97 Å, 6 Tm at 3.43 Å
Tm ×4 at 0.0000 0.0000 0.0000; neighbours 8 Cu at 2.97 Å, 6 Y at 3.43 Å
Cu ×8 at 0.7500 0.2500 0.7500; neighbours 4 Tm at 2.97 Å, 4 Y at 2.97 Å
Volume 80.9 Å³ per formula unit, formation energy -22 kcal/mol
Same arrangement of atoms: Mg2LaPm, HoErTl2, NaPmTe2, YbHg2Tl

### UCu5
Space group F-43m (No. 216), 24 atoms in the conventional cell
Cell: a = 7.019 Å
U ×4 at 0.0000 0.5000 0.0000; neighbours 16 Cu at 2.91–3.04 Å
Cu ×4 at 0.2500 0.2500 0.2500; neighbours 12 Cu at 2.91 Å, 4 U at 3.04 Å
Cu ×16 at 0.1234 0.6234 0.3766; neighbours 9 Cu at 2.45–2.91 Å, 3 U at 2.91 Å
Volume 86.4 Å³ per formula unit, formation energy 1 kcal/mol
Same arrangement of atoms: ZrCu5

### V3Cu
Space group Fm-3m (No. 225), 16 atoms in the conventional cell
Cell: a = 5.956 Å
V ×8 at 0.2500 0.7500 0.2500; neighbours 10 V at 2.58–2.98 Å, 4 Cu at 2.58 Å
V ×4 at 0.0000 0.0000 0.0000; neighbours 8 V at 2.58 Å, 6 Cu at 2.98 Å
Cu ×4 at 0.0000 0.0000 0.5000; neighbours 14 V at 2.58–2.98 Å
Volume 52.8 Å³ per formula unit, formation energy 14 kcal/mol
Same arrangement of atoms: NaTa3, Ni3Al, Rb3Th, Cs3Sb

### V3Cu
Space group I4/mmm (No. 139), 8 atoms in the conventional cell
Cell: a = 3.691 Å, c = 7.805 Å
V ×4 at 0.5000 0.0000 0.7500; neighbours 12 V at 2.61–3.69 Å, 4 Cu at 2.69 Å
V ×2 at 0.5000 0.5000 0.0000; neighbours 4 Cu at 2.61 Å, 12 V at 2.69–3.69 Å
Cu ×2 at 0.5000 0.5000 0.5000; neighbours 12 V at 2.61–2.69 Å
Volume 53.2 Å³ per formula unit, formation energy 13 kcal/mol
Same arrangement of atoms: Zr3Zn, BeZr3, Ti3Zn

### YCu2
Space group Fd-3m (No. 227), 24 atoms in the conventional cell, origin choice 2
Cell: a = 7.425 Å
Y ×8 at 0.8750 0.8750 0.8750; neighbours 12 Cu at 3.08 Å, 4 Y at 3.21 Å
Cu ×16 at 0.5000 0.7500 0.7500; neighbours 6 Cu at 2.62 Å, 6 Y at 3.08 Å
Volume 51.2 Å³ per formula unit, formation energy -8 kcal/mol
Same arrangement of atoms: LiPt2, NdIr2, SmCo2, Mg2Th